## Crystal structures of MgTb2Ti2S2O5 (calculated, ±8 kJ/mol)

a) P4mm, 198.3 Å³ per formula unit, relative energy 60.8 kJ/mol
   Tb: 0 to 4 O at 2.30 Å, 4 to 5 S at 2.60–2.96 Å
   Mg: 4 O at 1.97 Å, 1 S at 2.60 Å
   Ti: 5 O at 1.76–2.04 Å, 0 to 1 S at 3.18 Å
   S: 4 to 5 Tb at 2.60–2.96 Å, 0 to 1 Ti at 3.18 Å, 0 to 1 Mg at 2.60 Å
   O: 2 Ti at 1.76–2.04 Å, 0 to 2 Tb at 2.30 Å, 0 to 2 Mg at 1.97 Å

b) I-4m2, 200.0 Å³ per formula unit, relative energy 29.4 kJ/mol
   Tb: 4 O at 2.22 Å, 4 S at 3.13 Å
   Mg: 4 S at 2.46 Å
   Ti: 5 O at 1.82–2.06 Å
   S: 2 Mg at 2.46 Å, 4 Tb at 3.13 Å
   O: 2 Ti at 1.82–2.06 Å, 0 to 2 Tb at 2.22 Å

c) Immm, 172.2 Å³ per formula unit, relative energy 0.0 kJ/mol
   Tb: 4 O at 2.43–2.56 Å, 5 S at 2.86–2.92 Å
   Mg: 4 O at 2.00–2.02 Å
   Ti: 5 O at 1.96–2.03 Å, 1 S at 2.55 Å
   S: 1 Ti at 2.55 Å, 5 Tb at 2.86–2.92 Å
   O: 2 Ti at 1.96–2.03 Å, 0 to 2 Tb at 2.43–2.56 Å, 0 to 2 Mg at 2.00–2.02 Å


## Crystal structures of MgTb2W2Cl2O8 (±10 kJ/mol)

a) C2, 243.0 Å³ per formula unit, relative energy 14.2 kJ/mol
   Tb: 6 O at 2.27–2.52 Å, 2 Cl at 2.88–2.97 Å
   Mg: 4 O at 2.09–2.15 Å, 2 Cl at 2.52 Å
   W: 4 O at 1.82–1.84 Å
   Cl: 1 Mg at 2.52 Å, 2 Tb at 2.88–2.97 Å
   O: 1 W at 1.84 Å, 1 Mg at 2.09 Å, 1 Tb at 2.35 Å
   O: 1 W at 1.83 Å, 1 Mg at 2.15 Å, 1 Tb at 2.29 Å
   O: 1 W at 1.84 Å, 2 Tb at 2.27–2.39 Å
   O: 1 W at 1.82 Å, 2 Tb at 2.30–2.52 Å

b) C2, 256.3 Å³ per formula unit, relative energy 0.0 kJ/mol
   Tb: 6 O at 2.25–2.45 Å, 2 Cl at 2.85–3.41 Å
   Mg: 4 O at 2.07–2.19 Å, 2 Cl at 2.45 Å
   W: 4 O at 1.78–1.95 Å
   Cl: 1 Mg at 2.45 Å, 2 Tb at 2.85–3.41 Å
   O: 1 W at 1.78 Å, 1 Tb at 2.25 Å
   O: 1 W at 1.82 Å, 1 Mg at 2.19 Å, 1 Tb at 2.27 Å
   O: 1 W at 1.82 Å, 2 Tb at 2.30–2.45 Å
   O: 1 W at 1.95 Å, 1 Mg at 2.07 Å, 2 Tb at 2.28–2.41 Å